Crystal structure (computed, machine-learned potential, ±0.03 eV/atom)

### MgZn2Co2P2O10
Space group P-1 (No. 2), 17 atoms in the conventional cell
Cell: a = 5.454 Å, b = 5.463 Å, c = 7.240 Å, α = 111.16 °, β = 106.99 °, γ = 90.45 °
Mg ×1 at 0.5000 0.0000 0.5000; neighbours 6 O at 2.04–2.13 Å
Zn ×2 at 0.9354 0.3790 0.7652; neighbours 4 O at 1.87–2.12 Å
Co ×1 at 0.5000 0.5000 0.0000; neighbours 6 O at 1.98–2.23 Å
Co ×1 at 0.5000 0.5000 0.5000; neighbours 6 O at 2.02–2.20 Å
P ×2 at 0.0965 0.8698 0.7386; neighbours 4 O at 1.53–1.55 Å
O ×2 at 0.2257 0.7890 0.5638; neighbours 1 P at 1.55 Å, 1 Zn at 2.12 Å, 1 Mg at 2.13 Å, 1 Co at 2.20 Å
O ×2 at 0.1798 0.6958 0.8661; neighbours 1 P at 1.54 Å, 1 Zn at 1.95 Å, 1 Co at 2.22 Å
O ×2 at 0.8176 0.8339 0.1300; neighbours 1 P at 1.54 Å, 1 Zn at 1.95 Å, 1 Co at 2.23 Å
O ×2 at 0.1984 0.1754 0.3581; neighbours 1 P at 1.53 Å, 1 Mg at 2.10 Å, 1 Co at 2.13 Å
O ×2 at 0.4183 0.6342 0.2650; neighbours 1 Zn at 1.87 Å, 2 Co at 1.98–2.02 Å, 1 Mg at 2.04 Å
Volume 190.8 Å³ per formula unit, formation energy -2.170 eV/atom

* * *

Crystal structures (±1.2 kcal/mol per atom)

### ZnCo4O8
Space group R-3m (No. 166), 39 atoms in the conventional cell
Cell: a = 5.571 Å, c = 14.515 Å
Zn ×3 at 0.0000 0.0000 0.5000; neighbours 6 O at 2.13 Å
Co ×9 at 0.6667 0.8333 0.3333; neighbours 6 O at 1.86–1.88 Å
Co ×3 at 0.3333 0.6667 0.6667; neighbours 6 O at 1.92 Å
O ×18 at 0.3271 0.1635 0.4017; neighbours 3 Co at 1.88–1.92 Å, 1 Zn at 2.13 Å
O ×6 at 0.3333 0.6667 0.3971; neighbours 3 Co at 1.86 Å
Volume 130.1 Å³ per formula unit, formation energy -353 kcal/mol
Same arrangement of atoms: ZnFe4O8, MgTi4O8, MgCr4O8, MgFe4O8

### Ag8MgSi2O8
Space group P1 (No. 1), 19 atoms in the conventional cell
Cell: a = 6.235 Å, b = 6.395 Å, c = 6.730 Å, α = 79.62 °, β = 80.16 °, γ = 89.13 °
Mg ×1 at 0.4744 0.7517 0.7109; neighbours 4 O at 1.95–2.06 Å
Si ×1 at 0.3775 0.7499 0.2458; neighbours 4 O at 1.61–1.67 Å
Si ×1 at 0.6241 0.2129 0.7348; neighbours 4 O at 1.62–1.68 Å
Ag ×1 at 0.9785 0.8813 0.5795; neighbours 2 O at 2.35–2.40 Å, 1 Ag at 2.70 Å
Ag ×1 at 0.1927 0.4337 0.0343; neighbours 3 O at 2.27–2.60 Å, 1 Ag at 2.60 Å
Ag ×1 at 0.3313 0.1841 0.4047; neighbours 3 O at 2.26–2.29 Å
Ag ×1 at 0.1100 0.4594 0.6643; neighbours 2 O at 2.17–2.70 Å, 2 Ag at 2.60–2.63 Å
Ag ×1 at 0.0594 0.9134 0.9550; neighbours 3 O at 2.30–2.64 Å, 1 Ag at 2.70 Å
Ag ×1 at 0.8463 0.5913 0.3429; neighbours 3 O at 2.24–2.49 Å
Ag ×1 at 0.7983 0.5707 0.9388; neighbours 2 O at 2.18–2.56 Å, 1 Ag at 2.63 Å
Ag ×1 at 0.7733 0.1717 0.2278; neighbours 2 O at 2.10–2.14 Å
O ×1 at 0.5199 0.4451 0.7460; neighbours 1 Si at 1.62 Å, 1 Mg at 1.95 Å, 3 Ag at 2.56–2.70 Å
O ×1 at 0.2314 0.5266 0.3367; neighbours 1 Si at 1.67 Å, 4 Ag at 2.17–2.43 Å
O ×1 at 0.7559 0.1417 0.9259; neighbours 1 Si at 1.64 Å, 2 Ag at 2.10–2.39 Å
O ×1 at 0.4877 0.7218 0.0177; neighbours 1 Si at 1.61 Å, 1 Mg at 2.06 Å, 2 Ag at 2.18–2.60 Å
O ×1 at 0.1989 0.9423 0.2446; neighbours 1 Si at 1.65 Å, 3 Ag at 2.28–2.40 Å
O ×1 at 0.4287 0.0538 0.7154; neighbours 1 Si at 1.64 Å, 1 Mg at 1.95 Å, 2 Ag at 2.29–2.64 Å
O ×1 at 0.8154 0.2153 0.5263; neighbours 1 Si at 1.68 Å, 3 Ag at 2.14–2.49 Å
O ×1 at 0.5464 0.7835 0.3985; neighbours 1 Si at 1.63 Å, 1 Mg at 2.05 Å, 1 Ag at 2.24 Å
Volume 260.0 Å³ per formula unit, formation energy -553 kcal/mol

### Tc2FeSi
Space group Fm-3m (No. 225), 16 atoms in the conventional cell
Cell: a = 5.901 Å
Fe ×4 at 0.0000 0.0000 0.0000; neighbours 8 Tc at 2.56 Å, 6 Si at 2.95 Å
Si ×4 at 0.0000 0.0000 0.5000; neighbours 8 Tc at 2.56 Å, 6 Fe at 2.95 Å
Tc ×8 at 0.2500 0.7500 0.2500; neighbours 4 Si at 2.56 Å, 4 Fe at 2.56 Å, 6 Tc at 2.95 Å
Volume 51.4 Å³ per formula unit, formation energy -25 kcal/mol
Same arrangement of atoms: Li2IrSn, Lu2OsAg, TaNbTc2, Ag2AuCd

### CoCuH28S2O22
Space group P2_1/c (No. 14), 108 atoms in the conventional cell
Cell: a = 13.840 Å, b = 6.461 Å, c = 10.755 Å, β = 105.94 °
Co ×2 at 0.0000 0.0000 0.5000; neighbours 6 O at 2.05–2.12 Å
Cu ×2 at 0.5000 0.0000 0.0000; neighbours 6 O at 1.97–2.38 Å
H ×4 at 0.9150 0.6234 0.5332; neighbours 1 O at 0.97 Å
H ×4 at 0.5773 0.5087 0.3104; neighbours 1 O at 0.98 Å
H ×4 at 0.8701 0.0435 0.6368; neighbours 1 O at 0.98 Å
H ×4 at 0.5905 0.3391 0.9966; neighbours 1 O at 0.99 Å
H ×4 at 0.5368 0.5341 0.7507; neighbours 1 O at 0.99 Å
H ×4 at 0.7137 0.5978 0.5423; neighbours 1 O at 0.97 Å
H ×4 at 0.8475 0.4585 0.7921; neighbours 1 O at 0.97 Å
H ×4 at 0.6302 0.2490 0.6377; neighbours 1 O at 0.97 Å
H ×4 at 0.8472 0.2242 0.5335; neighbours 1 O at 0.98 Å
H ×4 at 0.9751 0.1167 0.8775; neighbours 1 O at 0.97 Å
H ×4 at 0.6756 0.7466 0.6361; neighbours 1 O at 0.98 Å
H ×4 at 0.6473 0.6178 0.9378; neighbours 1 O at 0.98 Å
H ×4 at 0.1144 0.1882 0.7073; neighbours 1 O at 0.98 Å
H ×4 at 0.6849 0.4293 0.8691; neighbours 1 O at 0.97 Å
S ×4 at 0.7742 0.0371 0.8269; neighbours 4 O at 1.47–1.48 Å
O ×4 at 0.0927 0.0448 0.6909; neighbours 2 H at 0.97 Å, 1 Co at 2.12 Å
O ×4 at 0.0238 0.2043 0.9364; neighbours 2 H at 0.97 Å, 1 Co at 2.09 Å
O ×4 at 0.3114 0.3979 0.7233; neighbours 1 S at 1.47 Å
O ×4 at 0.6269 0.4893 0.8897; neighbours 2 H at 0.97 Å
O ×4 at 0.5710 0.2409 0.5640; neighbours 2 H at 0.97 Å, 1 Cu at 1.97 Å
O ×4 at 0.1379 0.4642 0.7141; neighbours 1 S at 1.48 Å
O ×4 at 0.5189 0.0579 0.8277; neighbours 2 H at 0.98 Å, 1 Cu at 1.98 Å
O ×4 at 0.8014 0.0370 0.9702; neighbours 1 S at 1.48 Å
O ×4 at 0.8724 0.0829 0.5500; neighbours 2 H at 0.98 Å, 1 Co at 2.05 Å
O ×4 at 0.7483 0.2494 0.7778; neighbours 1 S at 1.48 Å
O ×4 at 0.6565 0.6769 0.5524; neighbours 2 H at 0.97 Å, 1 Cu at 2.38 Å
Volume 462.3 Å³ per formula unit, formation energy -1506 kcal/mol

### Nd2Zn6Ge3
Space group P-62m (No. 189), 11 atoms in the conventional cell
Cell: a = 7.582 Å, c = 4.058 Å
Nd ×2 at 0.6667 0.3333 0.0000; neighbours 6 Ge at 3.11 Å, 9 Zn at 3.21–3.39 Å, 5 Nd at 4.06–4.38 Å
Zn ×3 at 0.7117 0.0000 0.5000; neighbours 3 Ge at 2.50–2.62 Å, 4 Zn at 2.80 Å, 4 Nd at 3.39 Å
Zn ×3 at 0.1902 0.0000 0.0000; neighbours 6 Zn at 2.50–2.80 Å, 2 Ge at 2.50 Å, 2 Nd at 3.21 Å
Ge ×3 at 0.3826 0.0000 0.5000; neighbours 5 Zn at 2.50–2.62 Å, 4 Nd at 3.11 Å
Volume 202.0 Å³ per formula unit, formation energy -126 kcal/mol
Same arrangement of atoms: Pr2Zn6Ge3, Sm2Zn6Ge3, Ce2Zn6Ge3, Gd2Zn6Ge3

### RhBi
Space group P6_3/mmc (No. 194), 4 atoms in the conventional cell
Cell: a = 3.355 Å, c = 8.109 Å
Bi ×2 at 0.0000 0.0000 0.0000; neighbours 6 Rh at 2.80 Å, 6 Bi at 3.35 Å
Rh ×2 at 0.3333 0.6667 0.2500; neighbours 6 Bi at 2.80 Å, 6 Rh at 3.35 Å
Volume 39.5 Å³ per formula unit, formation energy 8 kcal/mol

### Sr4MgV3O10
Space group P-4m2 (No. 115), 18 atoms in the conventional cell
Cell: a = 3.906 Å, c = 14.828 Å
Sr ×2 at 0.5000 0.5000 0.3862; neighbours 8 O at 2.56–2.60 Å
Sr ×2 at 0.5000 0.5000 0.1256; neighbours 12 O at 2.70–2.93 Å
Mg ×1 at 0.0000 0.0000 0.5000; neighbours 4 O at 1.95 Å
V ×2 at 0.0000 0.0000 0.7465; neighbours 5 O at 1.83–1.97 Å
V ×1 at 0.0000 0.0000 0.0000; neighbours 6 O at 1.93–1.95 Å
O ×2 at 0.0000 0.5000 0.5024; neighbours 2 Mg at 1.95 Å, 4 Sr at 2.56–2.60 Å
O ×2 at 0.0000 0.5000 0.7285; neighbours 2 V at 1.97 Å, 4 Sr at 2.59–2.91 Å
O ×2 at 0.5000 0.0000 0.7271; neighbours 2 V at 1.97 Å, 4 Sr at 2.58–2.93 Å
O ×2 at 0.0000 0.0000 0.8699; neighbours 2 V at 1.83–1.93 Å, 4 Sr at 2.76 Å
O ×2 at 0.5000 0.0000 1.0000; neighbours 2 V at 1.95 Å, 4 Sr at 2.70 Å
Volume 226.3 Å³ per formula unit, formation energy -1178 kcal/mol

### MgFeVP4O14
Space group P1 (No. 1), 21 atoms in the conventional cell
Cell: a = 4.825 Å, b = 6.769 Å, c = 7.955 Å, α = 88.42 °, β = 89.71 °, γ = 71.31 °
Mg ×1 at 0.3416 0.2032 0.6121; neighbours 6 O at 2.00–2.23 Å
V ×1 at 0.4863 0.7165 0.4903; neighbours 6 O at 1.91–2.17 Å
Fe ×1 at 0.4992 0.2748 0.0105; neighbours 6 O at 1.94–2.14 Å
P ×1 at 0.8685 0.5229 0.8232; neighbours 4 O at 1.49–1.60 Å
P ×1 at 0.1012 0.0619 0.2179; neighbours 4 O at 1.50–1.65 Å
P ×1 at 0.8787 0.9353 0.7097; neighbours 4 O at 1.51–1.57 Å
P ×1 at 0.1021 0.4709 0.3199; neighbours 4 O at 1.49–1.63 Å
O ×1 at 0.1848 0.9296 0.6580; neighbours 1 P at 1.52 Å, 1 V at 2.17 Å, 1 Mg at 2.23 Å
O ×1 at 0.2176 0.8592 0.3156; neighbours 1 P at 1.50 Å, 1 V at 1.92 Å
O ×1 at 0.6981 0.4859 0.9705; neighbours 1 P at 1.49 Å, 1 Fe at 1.98 Å
O ×1 at 0.7129 0.5257 0.6579; neighbours 1 P at 1.51 Å, 1 V at 1.91 Å
O ×1 at 0.7849 0.5965 0.3266; neighbours 1 P at 1.49 Å, 1 V at 1.93 Å
O ×1 at 0.6888 0.9301 0.5567; neighbours 1 P at 1.54 Å, 1 V at 2.07 Å, 1 Mg at 2.11 Å
O ×1 at 0.9031 0.7493 0.8383; neighbours 2 P at 1.57–1.60 Å
O ×1 at 0.1308 0.2270 0.3598; neighbours 2 P at 1.63 Å, 1 Mg at 2.23 Å
O ×1 at 0.2813 0.0815 0.0678; neighbours 1 P at 1.50 Å, 1 Fe at 1.97 Å
O ×1 at 0.1802 0.3728 0.8127; neighbours 1 P at 1.52 Å, 1 Mg at 2.00 Å, 1 Fe at 2.14 Å
O ×1 at 0.2380 0.4816 0.1524; neighbours 1 P at 1.49 Å, 1 Fe at 1.94 Å
O ×1 at 0.2851 0.4902 0.4729; neighbours 1 P at 1.54 Å, 1 V at 2.07 Å, 1 Mg at 2.15 Å
O ×1 at 0.7063 0.1318 0.7979; neighbours 1 P at 1.51 Å, 1 Fe at 2.06 Å, 1 Mg at 2.23 Å
O ×1 at 0.7800 0.1198 0.1791; neighbours 1 P at 1.50 Å, 1 Fe at 1.94 Å
Volume 246.0 Å³ per formula unit, formation energy -1217 kcal/mol

* * *

Polymorphs of MgZnCo4O8 (±7 meV/atom)

a) P1, 153.9 Å³ per formula unit, energy above the lowest 0 meV/atom
   Mg: 5 O at 1.93–2.16 Å
   Zn: 5 O at 1.90–2.30 Å
   Co: 4 to 6 O at 1.78–1.96 Å
   O: 1 to 3 Co at 1.78–1.96 Å, 0 to 2 Mg at 1.93–2.16 Å, 0 to 2 Zn at 1.90–2.30 Å
b) Cm, 146.0 Å³ per formula unit, energy above the lowest 23 meV/atom
   Mg: 5 O at 1.95–2.07 Å
   Zn: 5 O at 1.94–2.13 Å
   Co: 4 to 6 O at 1.83–2.00 Å
   O: 0 to 3 Co at 1.83–2.00 Å, 0 to 2 Mg at 1.95–2.07 Å, 0 to 2 Zn at 1.94–2.13 Å
c) Cm, 145.8 Å³ per formula unit, energy above the lowest 60 meV/atom
   Mg: 4 O at 1.89–1.95 Å
   Zn: 6 O at 1.93–2.34 Å
   Co: 4 to 6 O at 1.83–2.07 Å
   O: 1 to 3 Co at 1.83–2.07 Å, 0 to 2 Mg at 1.89–1.95 Å, 0 to 2 Zn at 1.93–2.34 Å
d) Cm, 142.4 Å³ per formula unit, energy above the lowest 27 meV/atom
   Mg: 5 O at 1.95–2.10 Å
   Zn: 5 O at 1.92–2.13 Å
   Co: 6 O at 1.86–2.43 Å
   O: 2 to 5 Co at 1.86–2.43 Å, 0 to 2 Mg at 1.95–2.10 Å, 0 to 2 Zn at 1.92–2.13 Å